Mg6XSn, X = Ti, Zr and Hf, space group Amm2 (No. 38) (computed, ±1.2 kcal/mol per atom)

| compound | a (Å) | b (Å) | c (Å) | volume per formula unit (Å³) | X–Sn distance (Å) | formation energy from the elements (kcal/mol) |
| --- | --- | --- | --- | --- | --- | --- |
| Mg6TiSn | 4.949 | 6.343 | 10.864 | 170.5 | 2.99 | -1 |
| Mg6ZrSn | 4.967 | 6.453 | 11.013 | 176.5 | 3.03 | -9 |
| Mg6HfSn | 4.985 | 6.401 | 10.968 | 175.0 | 3.03 | -2 |